# Crystal structures of As2Te2SI6O2F12 (calculated, machine-learned potential, ±7 meV/atom)

a) P1, 626.9 Å³ per formula unit, energy above the lowest 0 meV/atom
   Te: 1 to 4 F at 1.86–2.14 Å, 0 to 1 O at 1.93–2.07 Å, 0 to 2 I at 2.65–2.78 Å
   As: 1 to 3 F at 1.71–1.78 Å, 0 to 2 O at 1.74–1.87 Å
   S: 1 to 2 I at 2.36–2.47 Å, 0 to 1 O at 1.47 Å
   I: 0 to 1 S at 2.36–2.47 Å, 0 to 1 O at 1.84–2.06 Å, 0 to 1 Te at 2.65–2.78 Å, 0 to 1 I at 2.70–3.24 Å, 0 to 2 F at 1.90–2.08 Å
   O: 0 to 2 I at 1.84–2.06 Å, 0 to 1 S at 1.47 Å, 0 to 1 As at 1.74–1.87 Å, 0 to 1 Te at 1.93–2.07 Å
   F: 0 to 1 I at 1.90–2.08 Å, 0 to 1 As at 1.71–1.78 Å, 0 to 1 Te at 1.86–2.14 Å
b) P1, 610.4 Å³ per formula unit, energy above the lowest 2 meV/atom
   Te: 1 to 4 F at 1.87–2.16 Å, 0 to 1 O at 1.94–2.19 Å, 0 to 2 I at 2.65–3.00 Å
   As: 2 to 3 F at 1.69–1.81 Å, 0 to 1 O at 1.75–1.86 Å
   S: 1 to 3 I at 2.37–2.73 Å, 0 to 1 O at 1.47 Å
   I: 0 to 1 S at 2.37–2.73 Å, 0 to 1 O at 1.88–2.03 Å, 0 to 1 Te at 2.65–3.00 Å, 0 to 1 I at 2.71–3.22 Å, 0 to 2 F at 1.89–2.22 Å
   O: 0 to 2 I at 1.88–2.03 Å, 0 to 1 S at 1.47 Å, 0 to 1 As at 1.75–1.86 Å, 0 to 1 Te at 1.94–2.19 Å
   F: 0 to 1 Te at 1.87–2.16 Å, 0 to 1 I at 1.89–2.22 Å, 0 to 1 As at 1.69–1.81 Å


# Mixtures of solids and their lowest-energy products at 0 K

AsI3 + CaI2: no products of lower energy found

AlI3 + NbI5: no products of lower energy found

Pm2O3 + Dy2O3: no products of lower energy found

NdI3 + Al: no products of lower energy found


# Median bond lengths in relaxed crystals

bond,neighbours,"average length, median (Å)","average length, middle 80% (Å)",crystals,example
As–I,6,2.83,2.82–2.85,21,Cs2KAsI6
Sb–I,6,2.97,2.96–3.03,34,K2InSbI6
Bi–I,6,3.08,3.02–3.10,51,Ag13Bi14I56